Crystal structures of CaAlH5 (computed, from a machine-learned potential, ±7 meV/atom)

1) P2_12_12_1, 64.7 Å³ per formula unit, energy above the lowest 8 meV/atom; a = 4.356 Å, b = 4.914 Å, c = 12.084 Å
   Ca: 12 H at 2.25–2.86 Å
   Al: 6 H at 1.67–1.77 Å
   H: 1 to 2 Al at 1.67–1.77 Å, 1 to 3 Ca at 2.25–2.86 Å

2) P2_1/c, 95.6 Å³ per formula unit, energy above the lowest 90 meV/atom; a = 10.827 Å, b = 6.659 Å, c = 12.293 Å, β = 120.3 °
   Ca: 7 to 8 H at 2.18–2.62 Å
   Al: 4 H at 1.60–1.65 Å
   H: 0 to 1 Al at 1.60–1.65 Å, 1 to 3 Ca at 2.18–2.62 Å

3) P2_1/c, 68.2 Å³ per formula unit, energy above the lowest 0 meV/atom; a = 8.252 Å, b = 6.859 Å, c = 12.295 Å, β = 128.4 °
   Ca: 10 to 11 H at 2.26–2.96 Å
   Al: 6 H at 1.68–1.82 Å
   H: 1 to 2 Al at 1.68–1.82 Å, 1 to 3 Ca at 2.26–2.96 Å

* * *

Crystal structures of CaAlSi (±0.5 kcal/mol)

A) P6_3/mmc, 66.1 Å³ per formula unit, relative energy 0.2 kcal/mol
   Ca: 6 Al at 3.15–3.39 Å, 6 Si at 3.16–3.38 Å, 6 to 7 Ca at 4.18–4.32 Å
   Al: 3 Si at 2.41–2.43 Å, 6 Ca at 3.15–3.39 Å
   Si: 3 Al at 2.41–2.43 Å, 6 Ca at 3.16–3.38 Å

B) P-6m2, 66.0 Å³ per formula unit, relative energy 0.0 kcal/mol
   Ca: 6 Si at 3.14–3.39 Å, 6 Al at 3.08–3.43 Å, 7 to 8 Ca at 4.18–4.35 Å
   Al: 3 Si at 2.41–2.45 Å, 6 Ca at 3.08–3.43 Å
   Si: 3 Al at 2.41–2.45 Å, 6 Ca at 3.14–3.39 Å

C) P-6m2, 66.2 Å³ per formula unit, relative energy 0.4 kcal/mol
   Ca: 6 Al at 3.26 Å, 6 Si at 3.26 Å, 8 Ca at 4.18–4.38 Å
   Al: 3 Si at 2.41 Å, 6 Ca at 3.26 Å
   Si: 3 Al at 2.41 Å, 6 Ca at 3.26 Å

* * *

Crystal structures of CaAs (±0.3 kcal/mol)

A) P-62m, 52.1 Å³ per formula unit, relative energy 0.0 kcal/mol
   Ca: 6 As at 2.97–2.99 Å, 8 Ca at 3.94–4.27 Å
   Ca: 6 As at 3.02–3.04 Å, 6 Ca at 3.94 Å
   As: 1 As at 2.51 Å, 6 Ca at 2.99–3.02 Å
   As: 1 As at 2.56 Å, 6 Ca at 2.97–3.04 Å

B) Pbca, 51.3 Å³ per formula unit, relative energy 5.2 kcal/mol
   Ca: 6 As at 2.93–3.16 Å, 7 Ca at 3.63–4.16 Å
   As: 1 As at 2.52 Å, 6 Ca at 2.93–3.16 Å

* * *

Crystal structures of CaAs3F15 (±3 kcal/mol)

a) P2_12_12_1, 278.0 Å³ per formula unit, energy above the lowest 0.0 kcal/mol
   Ca: 8 F at 2.29–2.43 Å
   As: 3 to 6 F at 1.69–1.75 Å
   F: 1 As at 1.69–1.75 Å, 0 to 1 Ca at 2.29–2.43 Å

b) P1, 278.1 Å³ per formula unit, energy above the lowest 0.1 kcal/mol
   Ca: 8 F at 2.28–2.45 Å
   As: 3 to 6 F at 1.69–1.75 Å
   F: 1 As at 1.69–1.75 Å, 0 to 1 Ca at 2.28–2.45 Å